# Crystal structures (computed, ±0.04 eV/atom)

PaBr5
Space group P2_1/c (No. 14), 24 atoms in the conventional cell
Cell: a = 8.443 Å, b = 11.124 Å, c = 12.045 Å, β = 133.17 °
Pa ×4 at 0.7211 0.6393 0.1669; neighbours 6 Br at 2.63–2.88 Å
Br ×4 at 0.6929 0.8748 0.1454; neighbours 1 Pa at 2.63 Å
Br ×4 at 0.3129 0.8816 0.3571; neighbours 2 Pa at 2.87 Å
Br ×4 at 0.0966 0.8754 0.9497; neighbours 1 Pa at 2.63 Å
Br ×4 at 0.4984 0.8740 0.7468; neighbours 1 Pa at 2.64 Å
Br ×4 at 0.9079 0.8750 0.5597; neighbours 1 Pa at 2.64 Å
Volume 206.3 Å³ per formula unit, formation energy −1.547 eV/atom

---

PbBr2
Space group P4_2/mnm (No. 136), 6 atoms in the conventional cell
Cell: a = 7.014 Å, c = 4.516 Å
Pb ×2 at 0.0000 0.0000 0.0000; neighbours 6 Br at 2.98–3.00 Å
Br ×4 at 0.3006 0.3006 0.0000; neighbours 3 Pb at 2.98–3.00 Å
Volume 111.1 Å³ per formula unit, formation energy −0.859 eV/atom
Same arrangement of atoms: ScI2, ScS2, Zr2N, CoF2

---

PbBr2
Space group Cmce (No. 64), 12 atoms in the conventional cell
Cell: a = 4.452 Å, b = 7.499 Å, c = 12.659 Å
Pb ×4 at 0.0000 0.0000 0.5000; neighbours 6 Br at 3.02 Å
Br ×8 at 0.5000 0.1627 0.6302; neighbours 3 Pb at 3.02 Å
Volume 105.7 Å³ per formula unit, formation energy −0.866 eV/atom

---

RbPb2Br5
Space group I4/mcm (No. 140), 32 atoms in the conventional cell
Cell: a = 8.349 Å, c = 14.353 Å
Rb ×4 at 0.5000 0.5000 0.2500; neighbours 10 Br at 3.55–3.59 Å
Pb ×8 at 0.3331 0.1669 0.5000; neighbours 8 Br at 2.87–3.33 Å
Br ×16 at 0.3447 0.8447 0.3632; neighbours 3 Pb at 2.87–3.33 Å, 2 Rb at 3.55 Å
Br ×4 at 0.0000 0.0000 0.5000; neighbours 4 Pb at 3.11 Å, 2 Rb at 3.59 Å
Volume 250.1 Å³ per formula unit, formation energy −1.220 eV/atom
Same arrangement of atoms: Pb2InI5, CsSn2Br5, TlSn2I5